Crystal structures (calculated, ±1.2 kcal/mol per atom)

### CoPt3
Space group Pm-3m (No. 221), 4 atoms in the conventional cell
Cell: a = 3.838 Å
Co ×1 at 0.0000 0.0000 0.0000; neighbours 12 Pt at 2.71 Å
Pt ×3 at 0.0000 0.5000 0.5000; neighbours 8 Pt at 2.71 Å, 4 Co at 2.71 Å
Volume 56.5 Å³ per formula unit, formation energy -12 kcal/mol
Same arrangement of atoms: AgAl3, Gd3Y, Cs3Yb, Ag3Au

### MgCo2Fe4O8
Space group Imm2 (No. 44), 30 atoms in the conventional cell
Cell: a = 5.957 Å, b = 6.320 Å, c = 8.454 Å
Mg ×2 at 0.5000 0.5000 0.7042; neighbours 4 O at 1.91–2.01 Å
Fe ×2 at 0.5000 0.5000 0.3816; neighbours 6 O at 1.91–2.26 Å
Fe ×2 at 0.0000 0.5000 0.3022; neighbours 4 O at 1.93–1.98 Å
Fe ×4 at 0.5000 0.7892 0.1227; neighbours 6 O at 1.97–2.34 Å, 1 Fe at 2.66 Å
Co ×4 at 0.7763 0.5000 0.9413; neighbours 5 O at 1.96–2.16 Å
O ×4 at 0.7352 0.5000 0.1714; neighbours 4 Fe at 1.93–2.34 Å, 1 Co at 1.96 Å
O ×4 at 0.5000 0.7071 0.8848; neighbours 2 Fe at 1.98–2.08 Å, 1 Mg at 2.01 Å, 2 Co at 2.16 Å
O ×4 at 0.0000 0.6998 0.8559; neighbours 2 Fe at 1.91–1.97 Å, 2 Co at 1.97 Å
O ×4 at 0.2415 0.5000 0.5696; neighbours 1 Mg at 1.91 Å, 3 Fe at 2.01–2.21 Å
Volume 159.1 Å³ per formula unit, formation energy -528 kcal/mol

### Sm3B13O29
Space group P2/c (No. 13), 180 atoms in the conventional cell
Cell: a = 10.692 Å, b = 6.377 Å, c = 30.211 Å, β = 100.01 °
Sm ×4 at 0.0472 0.2466 0.1858; neighbours 9 O at 2.24–2.89 Å
Sm ×4 at 0.5617 0.7648 0.1697; neighbours 9 O at 2.32–2.94 Å
Sm ×4 at 0.9211 0.3936 0.0500; neighbours 10 O at 2.30–3.00 Å
B ×4 at 0.6332 0.8034 0.9248; neighbours 3 O at 1.34–1.40 Å
B ×4 at 0.8910 0.7494 0.1492; neighbours 4 O at 1.43–1.50 Å
B ×4 at 0.8504 0.8598 0.0690; neighbours 3 O at 1.36–1.38 Å
B ×4 at 0.6636 0.5980 0.2931; neighbours 4 O at 1.42–1.53 Å
B ×4 at 0.5903 0.7555 0.8115; neighbours 3 O at 1.37 Å
B ×4 at 0.8269 0.7296 0.4582; neighbours 3 O at 1.32–1.48 Å
B ×4 at 0.8072 0.9025 0.9848; neighbours 4 O at 1.42–1.51 Å
B ×4 at 0.8827 0.7036 0.3122; neighbours 3 O at 1.35–1.37 Å
B ×4 at 0.7946 0.9117 0.6280; neighbours 4 O at 1.45–1.50 Å
B ×4 at 0.8446 0.7744 0.9111; neighbours 3 O at 1.35–1.38 Å
B ×4 at 0.7432 0.5465 0.6475; neighbours 3 O at 1.36 Å
B ×4 at 0.7081 0.9416 0.2886; neighbours 4 O at 1.41–1.53 Å
B ×4 at 0.5660 0.7988 0.6338; neighbours 4 O at 1.42–1.49 Å
O ×4 at 0.7963 0.5433 0.3063; neighbours 2 B at 1.37–1.45 Å, 1 Sm at 2.51 Å
O ×4 at 0.6675 0.9563 0.6364; neighbours 2 B at 1.45–1.47 Å, 1 Sm at 2.42 Å
O ×4 at 0.5077 0.8716 0.8314; neighbours 2 B at 1.37–1.49 Å, 1 Sm at 2.43 Å
O ×4 at 0.8119 0.9461 0.5804; neighbours 2 B at 1.37–1.50 Å, 1 Sm at 2.70 Å
O ×4 at 0.8285 0.6873 0.6367; neighbours 2 B at 1.36–1.49 Å, 2 Sm at 2.58–3.00 Å
O ×4 at 0.6409 0.6421 0.2425; neighbours 1 O at 1.49 Å, 1 B at 1.53 Å, 1 Sm at 2.35 Å
O ×4 at 0.9298 0.7013 0.7396; neighbours 1 O at 1.52 Å, 2 Sm at 2.24 Å
O ×4 at 0.7732 0.6555 0.1592; neighbours 2 B at 1.36–1.47 Å, 1 Sm at 2.44 Å
O ×4 at 0.9330 0.7011 0.8882; neighbours 1 B at 1.35 Å, 2 Sm at 2.30 Å
O ×4 at 0.5754 0.5433 0.8074; neighbours 2 B at 1.37–1.42 Å, 1 Sm at 2.62 Å
O ×4 at 0.8938 0.8546 0.9529; neighbours 2 B at 1.38–1.48 Å, 1 Sm at 2.55 Å
O ×4 at 0.0034 0.6377 0.3252; neighbours 2 B at 1.35–1.44 Å, 1 Sm at 2.56 Å
O ×4 at 0.5076 0.7968 0.9102; neighbours 2 B at 1.34–1.42 Å
O ×4 at 0.6177 0.5881 0.6454; neighbours 2 B at 1.36–1.47 Å, 1 Sm at 2.47 Å
O ×4 at 0.8466 0.9081 0.3045; neighbours 2 B at 1.37–1.49 Å, 1 Sm at 2.43 Å
O ×4 at 0.7172 0.7650 0.8950; neighbours 2 B at 1.37–1.40 Å
O ×4 at 0.6316 0.7294 0.4122; neighbours 1 O at 1.34 Å, 1 Sm at 2.94 Å
O ×4 at 0.6842 0.8426 0.7919; neighbours 2 B at 1.37–1.41 Å, 1 Sm at 2.89 Å
O ×4 at 0.8923 0.9705 0.1573; neighbours 2 B at 1.43–1.45 Å, 1 Sm at 2.47 Å
O ×4 at 0.8174 0.8642 0.4922; neighbours 2 B at 1.36–1.51 Å, 1 Sm at 2.51 Å
O ×4 at 0.8549 0.7935 0.0266; neighbours 2 B at 1.36–1.45 Å, 1 Sm at 2.71 Å
O ×4 at 0.8908 0.7058 0.1002; neighbours 2 B at 1.38–1.50 Å, 1 Sm at 2.56 Å
O ×4 at 0.6772 0.1331 0.7398; neighbours 1 O at 1.49 Å, 1 B at 1.53 Å, 1 Sm at 2.35 Å
O ×4 at 0.6791 0.8448 0.9684; neighbours 2 B at 1.35–1.42 Å
O ×4 at 0.6380 0.8001 0.3113; neighbours 2 B at 1.42–1.45 Å, 1 Sm at 2.32 Å
O ×4 at 0.9003 0.5635 0.4668; neighbours 1 B at 1.32 Å, 2 Sm at 2.33–2.50 Å
O ×4 at 0.7549 0.7637 0.4122; neighbours 1 O at 1.34 Å, 1 B at 1.48 Å
O ×4 at 0.6615 0.5571 0.5360; neighbours 1 O at 1.21 Å, 1 Sm at 2.75 Å
O ×4 at 0.5870 0.6701 0.5127; neighbours 1 O at 1.21 Å
Volume 507.2 Å³ per formula unit, formation energy -2676 kcal/mol

### B24N4O
Space group Pna2_1 (No. 33), 116 atoms in the conventional cell
Cell: a = 14.664 Å, b = 8.019 Å, c = 7.279 Å
B ×4 at 0.8294 0.4254 0.8540; neighbours 1 N at 1.52 Å, 2 B at 1.65–1.74 Å
B ×4 at 0.8624 0.3117 0.0316; neighbours 5 B at 1.65–1.97 Å
B ×4 at 0.7533 0.4557 0.0347; neighbours 6 B at 1.73–1.97 Å
B ×4 at 0.6904 0.4150 0.8350; neighbours 1 N at 1.48 Å, 1 O at 1.50 Å, 3 B at 1.70–1.99 Å
B ×4 at 0.7714 0.1273 0.6839; neighbours 1 O at 1.52 Å, 4 B at 1.68–1.83 Å
B ×4 at 0.8579 0.1439 0.8575; neighbours 6 B at 1.74–1.85 Å
B ×4 at 0.7419 0.2796 0.1697; neighbours 1 N at 1.51 Å, 4 B at 1.73–1.78 Å
B ×4 at 0.6505 0.3157 0.0245; neighbours 6 B at 1.67–1.88 Å
B ×4 at 0.6490 0.1787 0.8341; neighbours 1 N at 1.43 Å, 1 O at 1.47 Å, 3 B at 1.77–1.99 Å
B ×4 at 0.7679 0.0058 0.8959; neighbours 1 N at 1.51 Å, 4 B at 1.75–1.83 Å
B ×4 at 0.8136 0.1182 0.0849; neighbours 1 N at 1.50 Å, 5 B at 1.75–1.79 Å
B ×4 at 0.6947 0.1055 0.0566; neighbours 1 N at 1.59 Å, 5 B at 1.76–1.85 Å
B ×4 at 0.5346 0.5750 0.7783; neighbours 1 N at 1.56 Å, 5 B at 1.62–2.02 Å
B ×4 at 0.5382 0.7865 0.6682; neighbours 6 B at 1.74–1.88 Å
B ×4 at 0.6030 0.7174 0.8721; neighbours 1 N at 1.61 Å, 6 B at 1.67–1.99 Å
B ×4 at 0.6206 0.6696 0.1240; neighbours 6 B at 1.65–1.89 Å
B ×4 at 0.4492 0.4517 0.7413; neighbours 5 B at 1.62–1.87 Å
B ×4 at 0.4368 0.6740 0.6703; neighbours 6 B at 1.67–1.87 Å
B ×4 at 0.5477 0.9415 0.8360; neighbours 1 N at 1.46 Å, 4 B at 1.71–1.99 Å
B ×4 at 0.5772 0.8701 0.0488; neighbours 1 N at 1.58 Å, 5 B at 1.71–1.93 Å
B ×4 at 0.5156 0.6569 0.0373; neighbours 6 B at 1.67–2.02 Å
B ×4 at 0.3811 0.7275 0.8942; neighbours 1 N at 1.48 Å, 3 B at 1.71–1.87 Å
B ×4 at 0.4381 0.8729 0.7675; neighbours 1 N at 1.57 Å, 4 B at 1.71–1.78 Å
B ×4 at 0.4536 0.8420 0.0571; neighbours 1 N at 1.52 Å, 3 B at 1.75–1.84 Å
N ×4 at 0.8713 0.4961 0.6802; neighbours 4 B at 1.52–1.59 Å
N ×4 at 0.7153 0.3217 0.3644; neighbours 3 B at 1.48–1.51 Å
N ×4 at 0.6403 0.5596 0.7579; neighbours 4 B at 1.48–1.61 Å
N ×4 at 0.5750 0.0955 0.7453; neighbours 3 B at 1.43–1.52 Å
O ×4 at 0.7946 0.7727 0.2038; neighbours 3 B at 1.47–1.52 Å
Volume 214.0 Å³ per formula unit, formation energy -20 kcal/mol

### CaHg2Sn
Space group I4/mmm (No. 139), 8 atoms in the conventional cell
Cell: a = 4.765 Å, c = 8.516 Å
Ca ×2 at 0.5000 0.5000 0.5000; neighbours 8 Hg at 3.20 Å, 4 Sn at 3.37 Å
Sn ×2 at 0.5000 0.5000 0.0000; neighbours 8 Hg at 3.20 Å, 4 Ca at 3.37 Å
Hg ×4 at 0.0000 0.5000 0.7500; neighbours 4 Sn at 3.20 Å, 4 Ca at 3.20 Å
Volume 96.7 Å³ per formula unit, formation energy -39 kcal/mol
Same arrangement of atoms: Li2CaCd

### Pb4Ta6O19
Space group Imma (No. 74), 116 atoms in the conventional cell
Cell: a = 7.412 Å, b = 22.248 Å, c = 10.505 Å
Ta ×8 at 0.5000 0.6652 0.5022; neighbours 6 O at 1.90–2.03 Å
Ta ×4 at 0.5000 0.5000 0.5000; neighbours 6 O at 1.95–1.99 Å
Ta ×8 at 0.2500 0.5818 0.2500; neighbours 6 O at 1.96–1.99 Å
Ta ×4 at 0.7500 0.7500 0.7500; neighbours 6 O at 1.96–1.98 Å
Pb ×8 at 0.0000 0.6661 0.5186; neighbours 7 O at 2.18–2.86 Å
Pb ×4 at 0.5000 0.0000 0.0000; neighbours 6 O at 2.62 Å
Pb ×4 at 0.2500 0.7500 0.2500; neighbours 8 O at 2.51–2.67 Å
O ×16 at 0.8036 0.9790 0.1206; neighbours 2 Ta at 1.96–1.99 Å, 1 Pb at 2.62 Å
O ×8 at 0.5000 0.5837 0.5562; neighbours 2 Ta at 1.90–1.95 Å
O ×4 at 0.0000 0.7500 0.4115; neighbours 4 Pb at 2.18–2.51 Å
O ×16 at 0.6926 0.6471 0.3734; neighbours 2 Ta at 1.99–2.01 Å, 2 Pb at 2.67–2.77 Å
O ×8 at 0.0000 0.5805 0.3155; neighbours 2 Ta at 1.98 Å, 2 Pb at 2.64–2.86 Å
O ×4 at 0.0000 0.7500 0.0705; neighbours 2 Ta at 2.03 Å, 2 Pb at 2.64 Å
O ×16 at 0.8082 0.6887 0.8779; neighbours 2 Ta at 1.96 Å, 1 Pb at 2.58 Å
O ×4 at 0.5000 0.7500 0.8165; neighbours 2 Ta at 1.98 Å, 2 Pb at 2.55 Å
Volume 433.1 Å³ per formula unit, formation energy -1732 kcal/mol